# Crystal structures (computed, machine-learned potential, ±0.05 eV per atom)

Co2Al2O7
Space group R-3 (No. 148), 66 atoms in the conventional cell
Cell: a = 6.587 Å, c = 15.220 Å
Al ×9 at 0.5000 0.0000 0.0000
Al ×3 at 0.3333 0.6667 0.1667
Co ×9 at 0.5000 0.0000 0.5000
Co ×3 at 0.0000 0.0000 0.0000
O ×6 at 0.0000 0.0000 0.3680
O ×18 at 0.5322 0.0396 0.1285
O ×18 at 0.4731 0.0660 0.3885
Volume 95.3 Å³ per formula unit, formation energy -20.11 eV per formula unit

BaCu9Ge4
Space group I4/mcm (No. 140), 56 atoms in the conventional cell
Cell: a = 8.278 Å, c = 12.003 Å
Ba ×4 at 0.5000 0.5000 0.2500
Cu ×16 at 0.8825 0.3825 0.1786
Cu ×16 at 0.7958 0.9376 0.0000
Cu ×4 at 0.5000 0.0000 0.5000
Ge ×16 at 0.6780 0.1780 0.1195
Volume 205.6 Å³ per formula unit, formation energy -2.83 eV per formula unit
Same arrangement of atoms: LaNi9Ge4, BaCu9Sn4, SrCu9Ge4, CeNi9Ge4

YbNdPt2
Space group Fm-3m (No. 225), 16 atoms in the conventional cell
Cell: a = 6.977 Å
Yb ×4 at 0.0000 0.0000 0.5000
Nd ×4 at 0.0000 0.5000 0.5000
Pt ×8 at 0.2500 0.7500 0.2500
Volume 84.9 Å³ per formula unit, formation energy -4.01 eV per formula unit
Same arrangement of atoms: PmGdCu2, Li2PrIn

Ca3Mg3P4O16
Space group C2/c (No. 15), 312 atoms in the conventional cell
Cell: a = 22.723 Å, b = 9.980 Å, c = 17.125 Å, β = 100.16 °
Ca ×8 at 0.1588 0.9547 0.9364
Ca ×8 at 0.4338 0.6088 0.9104
Ca ×8 at 0.3131 0.1509 0.0657
Ca ×8 at 0.0893 0.4186 0.1087
Ca ×4 at 0.0000 0.8973 0.2500
Mg ×8 at 0.2633 0.3679 0.3695
Mg ×8 at 0.1085 0.8483 0.7367
Mg ×8 at 0.2337 0.6183 0.2246
Mg ×8 at 0.0803 0.4075 0.4495
Mg ×4 at 0.0000 0.5749 0.7500
P ×8 at 0.3359 0.6146 0.7240
P ×8 at 0.3624 0.9211 0.2134
P ×8 at 0.3153 0.3804 0.8988
P ×8 at 0.4980 0.8542 0.5958
P ×8 at 0.4728 0.3638 0.6207
P ×8 at 0.3058 0.8764 0.9754
O ×8 at 0.4863 0.2826 0.1293
O ×8 at 0.0755 0.0975 0.3306
O ×8 at 0.4674 0.4256 0.8381
O ×8 at 0.1433 0.2073 0.1398
O ×8 at 0.3988 0.6257 0.7721
O ×8 at 0.1574 0.0211 0.5808
O ×8 at 0.4197 0.1526 0.7573
O ×8 at 0.2549 0.5860 0.3438
O ×8 at 0.3778 0.0029 0.6424
O ×8 at 0.3175 0.4633 0.7197
O ×8 at 0.1999 0.1815 0.0264
O ×8 at 0.3175 0.1895 0.6867
O ×8 at 0.3484 0.7720 0.0198
O ×8 at 0.2560 0.0844 0.5211
O ×8 at 0.1581 0.4887 0.7238
O ×8 at 0.0479 0.0711 0.4596
O ×8 at 0.0197 0.2885 0.3833
O ×8 at 0.1570 0.5035 0.5303
O ×8 at 0.2086 0.8108 0.2340
O ×8 at 0.4895 0.9611 0.8397
O ×8 at 0.0556 0.3453 0.5587
O ×8 at 0.3328 0.3412 0.1382
O ×8 at 0.4467 0.0983 0.0312
O ×8 at 0.2226 0.3287 0.6074
Volume 318.5 Å³ per formula unit, formation energy -81.53 eV per formula unit

Sr2FeBrO3
Space group P4/nmm (No. 129), 14 atoms in the conventional cell, origin choice 2
Cell: a = 3.920 Å, c = 15.127 Å
Sr ×2 at 0.7500 0.7500 0.6766
Sr ×2 at 0.2500 0.2500 0.0909
Fe ×2 at 0.2500 0.2500 0.8051
Br ×2 at 0.7500 0.7500 0.4146
O ×2 at 0.7500 0.7500 0.0703
O ×4 at 0.7500 0.2500 0.7832
Volume 116.2 Å³ per formula unit, formation energy -18.10 eV per formula unit
Same arrangement of atoms: Ba2FeBrO3

BS2
Space group P2_1/c (No. 14), 48 atoms in the conventional cell
Cell: a = 12.033 Å, b = 3.963 Å, c = 21.670 Å, β = 107.60 °
B ×4 at 0.4121 0.1191 0.1357
B ×4 at 0.2218 0.3143 0.0370
B ×4 at 0.8163 0.3735 0.0945
B ×4 at 0.6720 0.1432 0.1613
S ×4 at 0.2968 0.0093 0.1686
S ×4 at 0.1531 0.1609 0.0945
S ×4 at 0.3787 0.3051 0.0562
S ×4 at 0.1152 0.4537 0.9625
S ×4 at 0.9213 0.2330 0.1683
S ×4 at 0.8119 0.0613 0.2189
S ×4 at 0.6624 0.3319 0.0841
S ×4 at 0.5536 0.0132 0.1917
Volume 61.6 Å³ per formula unit, formation energy -1.42 eV per formula unit

# Crystal structures (±5 kJ/mol per atom)

Li7Fe3Nb2O16
Space group Cm (No. 8), 56 atoms in the conventional cell
Cell: a = 10.170 Å, b = 5.684 Å, c = 9.483 Å, β = 91.70 °
Li ×4; neighbours 6 O at 1.97–2.21 Å
Li ×2; neighbours 4 O at 1.94–2.06 Å
Li ×2; neighbours 4 O at 1.83–1.88 Å
Li ×2; neighbours 4 O at 1.79–1.94 Å
Li ×2; neighbours 6 O at 2.01–2.13 Å
Li ×2; neighbours 4 O at 1.84–2.05 Å
Nb ×2; neighbours 6 O at 1.77–2.53 Å
Nb ×2; neighbours 6 O at 1.78–2.29 Å
Fe ×2; neighbours 6 O at 1.75–2.00 Å
Fe ×4; neighbours 6 O at 1.77–1.94 Å
O ×4; neighbours 2 Li at 1.93–2.01 Å, 1 Fe at 1.94 Å, 1 Nb at 1.94 Å
O ×2; neighbours 1 Nb at 1.77 Å, 3 Li at 1.84–2.07 Å
O ×2; neighbours 1 Fe at 1.77 Å, 3 Li at 1.98 Å
O ×2; neighbours 1 Fe at 1.75 Å, 3 Li at 1.79–1.97 Å
O ×2; neighbours 2 Li at 1.83–2.01 Å, 2 Fe at 1.86 Å
O ×4; neighbours 1 Fe at 1.85 Å, 2 Li at 1.89–2.21 Å, 1 Nb at 2.03 Å
O ×2; neighbours 1 Nb at 1.78 Å, 3 Li at 1.86–2.10 Å
O ×2; neighbours 2 Fe at 1.90 Å, 1 Li at 1.94 Å, 1 Nb at 2.53 Å
O ×4; neighbours 1 Fe at 1.77 Å, 2 Li at 1.94–2.13 Å, 1 Nb at 2.16 Å
O ×2; neighbours 2 Fe at 1.86 Å, 2 Li at 2.02–2.05 Å
O ×4; neighbours 2 Li at 1.88–2.08 Å, 1 Nb at 1.88 Å, 1 Fe at 2.00 Å
O ×2; neighbours 2 Fe at 1.93 Å, 1 Li at 2.06 Å, 1 Nb at 2.29 Å
Volume 273.9 Å³ per formula unit, formation energy −5314 kJ/mol

Ba3Co3N5
Space group P-1 (No. 2), 22 atoms in the conventional cell
Cell: a = 6.266 Å, b = 7.738 Å, c = 8.445 Å, α = 68.64 °, β = 71.31 °, γ = 80.97 °
Ba ×2; neighbours 6 N at 2.67–3.04 Å
Ba ×2; neighbours 8 N at 2.69–3.60 Å
Ba ×2; neighbours 9 N at 2.75–3.66 Å
Co ×2; neighbours 4 N at 1.77–1.92 Å, 1 Co at 2.46 Å
Co ×2; neighbours 3 N at 1.75–1.86 Å, 1 Co at 2.57 Å
Co ×2; neighbours 3 N at 1.76–1.82 Å, 1 Co at 2.57 Å
N ×2; neighbours 2 Co at 1.75–1.77 Å, 5 Ba at 2.69–3.61 Å
N ×2; neighbours 2 Co at 1.82–1.86 Å, 4 Ba at 2.72–2.89 Å
N ×2; neighbours 2 Co at 1.91 Å, 4 Ba at 2.67–2.95 Å
N ×2; neighbours 2 Co at 1.76 Å, 4 Ba at 2.82–3.45 Å
N ×2; neighbours 2 Co at 1.78–1.87 Å, 6 Ba at 2.93–3.66 Å
Volume 180.4 Å³ per formula unit, formation energy −311 kJ/mol